Crystal structure (calculated, ±3 kJ/mol per atom)

### HgXe5P2F22
Space group Pccn (No. 56), 120 atoms in the conventional cell
Cell: a = 8.440 Å, b = 17.235 Å, c = 13.964 Å
Hg ×4 at 0.7500 0.7500 0.9364
P ×8 at 0.4901 0.6249 0.7848
Xe ×4 at 0.2500 0.7500 0.0169
Xe ×8 at 0.7813 0.5352 0.0349
Xe ×8 at 0.5016 0.8757 0.7423
F ×8 at 0.4877 0.7501 0.0183
F ×8 at 0.7315 0.6515 0.0458
F ×8 at 0.8368 0.4249 0.0312
F ×8 at 0.5959 0.8460 0.8742
F ×8 at 0.4124 0.9070 0.6191
F ×8 at 0.5119 0.6131 0.8980
F ×8 at 0.6215 0.6953 0.7894
F ×8 at 0.3540 0.6874 0.8045
F ×8 at 0.4730 0.6387 0.6726
F ×8 at 0.3625 0.5565 0.7814
F ×8 at 0.6307 0.5643 0.7660
Volume 507.8 Å³ per formula unit, formation energy -4497 kJ/mol